Relaxed crystal structures (calculated, ±0.05 eV per atom)

ZnMoO3
Space group Pnma (No. 62), 20 atoms in the conventional cell
Cell: a = 5.232 Å, b = 7.723 Å, c = 5.202 Å
Zn ×4 at 0.5242 0.2500 0.0159; neighbours 4 O at 2.01–2.05 Å
Mo ×4 at 0.5000 0.0000 0.5000; neighbours 6 O at 1.98–2.08 Å
O ×4 at 0.0960 0.7500 0.8839; neighbours 2 Zn at 2.01–2.05 Å, 2 Mo at 2.08 Å
O ×8 at 0.8248 0.4344 0.6676; neighbours 2 Mo at 1.98–2.02 Å, 1 Zn at 2.01 Å
Volume 52.6 Å³ per formula unit, formation energy -8.85 eV per formula unit

TlIn3
Space group P4/mmm (No. 123), 4 atoms in the conventional cell
Cell: a = 3.314 Å, c = 9.477 Å
Tl ×1 at 0.5000 0.5000 0.0000; neighbours 4 Tl at 3.31 Å, 8 In at 3.37 Å
In ×2 at 0.0000 0.0000 0.7440; neighbours 8 In at 3.29–3.31 Å, 4 Tl at 3.37 Å
In ×1 at 0.5000 0.5000 0.5000; neighbours 12 In at 3.29–3.31 Å
Volume 104.1 Å³ per formula unit, formation energy 0.03 eV per formula unit
Same arrangement of atoms: Pt3Hg, FeCu3

Rb4Te2S8O15
Space group P1 (No. 1), 116 atoms in the conventional cell
Cell: a = 8.827 Å, b = 12.419 Å, c = 20.709 Å, α = 89.63 °, β = 86.39 °, γ = 87.30 °
Rb: neighbours 7 to 10 O at 2.71–3.74 Å, 0 to 4 S at 3.47–4.25 Å
Te: neighbours 0 to 2 O at 1.80–2.22 Å, 2 S at 2.37–2.83 Å
S: neighbours 1 S at 2.10–2.22 Å, 0 to 1 Te at 2.37–2.83 Å, 0 to 3 Rb at 3.47–4.25 Å, 0 to 3 O at 1.43–1.57 Å
O: neighbours 0 to 1 S at 1.43–1.57 Å, 0 to 3 Rb at 2.71–3.74 Å, 0 to 2 Te at 1.80–2.22 Å
Volume 565.8 Å³ per formula unit, formation energy -35.29 eV per formula unit

---

Relaxed crystal structures (±5 kJ/mol per atom)

### RbLiWO5
Space group Pbca (No. 61), 64 atoms in the conventional cell
Cell: a = 6.840 Å, b = 12.562 Å, c = 11.745 Å
Rb ×8; neighbours 10 O at 2.83–3.52 Å
Li ×8; neighbours 4 O at 1.88–2.05 Å
W ×8; neighbours 4 O at 1.76–1.81 Å
O ×8; neighbours 1 W at 1.78 Å, 1 Li at 1.91 Å, 2 Rb at 2.95–3.12 Å
O ×8; neighbours 1 W at 1.76 Å, 2 Rb at 2.83–2.86 Å
O ×8; neighbours 1 W at 1.81 Å, 1 Li at 1.92 Å, 2 Rb at 2.99–3.48 Å
O ×8; neighbours 1 Li at 2.05 Å, 2 Rb at 3.02–3.52 Å
O ×8; neighbours 1 W at 1.78 Å, 1 Li at 1.88 Å, 2 Rb at 2.91–3.31 Å
Volume 126.2 Å³ per formula unit, formation energy -1328 kJ/mol

---

### Tm2NiPt
Space group Fm-3m (No. 225), 16 atoms in the conventional cell
Cell: a = 6.735 Å
Tm ×8; neighbours 4 Ni at 2.92 Å, 4 Pt at 2.92 Å, 6 Tm at 3.37 Å
Ni ×4; neighbours 8 Tm at 2.92 Å
Pt ×4; neighbours 8 Tm at 2.92 Å
Volume 76.4 Å³ per formula unit, formation energy -325 kJ/mol

---

### Nb3Pb
Space group Pm-3n (No. 223), 8 atoms in the conventional cell
Cell: a = 5.314 Å
Nb ×6; neighbours 10 Nb at 2.66–3.25 Å, 4 Pb at 2.97 Å
Pb ×2; neighbours 12 Nb at 2.97 Å
Volume 75.0 Å³ per formula unit, formation energy -12 kJ/mol

---

### CaMg2As2
Space group P-3m1 (No. 164), 5 atoms in the conventional cell
Cell: a = 4.331 Å, c = 7.084 Å
Ca ×1; neighbours 6 As at 3.06 Å, 6 Mg at 3.60 Å, 6 Ca at 4.33 Å
Mg ×2; neighbours 4 As at 2.63–2.72 Å, 3 Mg at 3.14 Å, 3 Ca at 3.60 Å
As ×2; neighbours 4 Mg at 2.63–2.72 Å, 3 Ca at 3.06 Å
Volume 115.1 Å³ per formula unit, formation energy -537 kJ/mol